Lowest-energy products of mixtures of solids, 0 K (computed)

CsI + Pt: no products of lower energy found
PrCl3 + YbCl3: no products of lower energy found
PdTe + Sc2Te3: no products of lower energy found
Er2Te3 + MgTe: no products of lower energy found
TaF5 + MgF2: no products of lower energy found
HoCl3 + Hf: no products of lower energy found
AsCl3 + Ti → As + TiCl3   -4.11 ± 0.1 eV
3 PtI4 + 4 Ir → 3 Pt + 4 IrI3   -0.97 ± 0.4 eV
2 Bi2Se3 + 6 Cu → Bi4Se3 + 3 Cu2Se   -0.51 ± 0.6 eV
3 PbO2 + 4 Er → 3 Pb + 2 Er2O3   -30.93 ± 0.3 eV

* * *

NdBr3 + W: no products of lower energy found
Li3N + Pr = 3 Li + PrN   −31 ± 10 kcal/mol
WBr6 + 3 Pb = W + 3 PbBr2   −119 ± 5 kcal/mol

* * *

AgCl + NaCl: no products of lower energy found

WSe2 + Bi2Se3: no products of lower energy found

12 UF6 + 12 SbF3 → Sb7F29 + 5 SbF5 + 6 U2F9
Formation energies (kJ/mol): UF6 -2234.8; SbF3 -933.3; Sb7F29 -8320.5; SbF5 -1347.1; U2F9 -4044.5.
ΔE = 1×(-8320.5) + 5×(-1347.1) + 6×(-4044.5) − 12×(-2234.8) − 12×(-933.3) ≈ -1306 ± 30 kJ/mol

* * *

Tl2O + Dy2O3: no products of lower energy found
PdSe2 + 2 Sr ⟶ Pd + 2 SrSe   −8.55 ± 0.19 eV
TcO2 + Nb2O5: no products of lower energy found
Pm2Se3 + Rh2Se3: no products of lower energy found
NiI2 + AlI3: no products of lower energy found
Na2Se + Al: no products of lower energy found
Dy2S3 + Er2S3: no products of lower energy found
HoCl3 + PrCl3: no products of lower energy found

* * *

Gd2Te3 + 2 Dy = Gd + 2 DyTe + GdTe   -120 ± 30 kJ/mol
AcI3 + Zn: no products of lower energy found
2 In2S3 + 9 Ni = Ni3S2 + 2 Ni3In2S2   -220 ± 60 kJ/mol

* * *

2 AlN + 3 Tm → TmAl2 + 2 TmN   -289 ± 60 kJ/mol
SnF4 + ZrF4: no products of lower energy found
TbI3 + Cr: no products of lower energy found
Rh2O3 + NiO: no products of lower energy found
2 GaF3 + 3 Eu → 2 Ga + 3 EuF2   -1346 ± 20 kJ/mol
2 HBr + Eu → H2 + EuBr2   -588 ± 30 kJ/mol
Ir2S3 + Nd2S3: no products of lower energy found
2 PdO + Zr → 2 Pd + ZrO2   -874 ± 10 kJ/mol